# Relaxed crystal structure (calculated, ±3 kJ/mol per atom)

### Cd4La4In2S13
Space group Pbam (No. 55), 92 atoms in the conventional cell
Cell: a = 20.414 Å, b = 25.093 Å, c = 3.987 Å
La ×4 at 0.8802 0.2510 0.5000; neighbours 8 S at 2.94–3.17 Å
La ×4 at 0.6713 0.2218 0.5000; neighbours 8 S at 2.89–3.01 Å
La ×4 at 0.5352 0.3518 0.5000; neighbours 8 S at 2.91–3.08 Å
La ×4 at 0.6789 0.0597 0.5000; neighbours 8 S at 2.93–3.31 Å
Cd ×4 at 0.5202 0.1636 0.0000; neighbours 6 S at 2.56–3.07 Å
Cd ×4 at 0.8906 0.4121 0.5000; neighbours 6 S at 2.62–2.81 Å
Cd ×4 at 0.6546 0.4814 0.5000; neighbours 6 S at 2.64–2.79 Å
Cd ×4 at 0.8443 0.1117 0.0000; neighbours 4 S at 2.54–2.56 Å
In ×4 at 0.7325 0.3502 0.0000; neighbours 5 S at 2.45–3.33 Å
In ×2 at 0.5000 0.0000 0.0000; neighbours 6 S at 2.55–2.69 Å
In ×2 at 0.5000 0.5000 0.0000; neighbours 6 S at 2.54–2.69 Å
S ×4 at 0.5885 0.4286 0.0000; neighbours 1 In at 2.54 Å, 2 Cd at 2.75 Å, 2 La at 2.98 Å
S ×4 at 0.8767 0.4852 0.0000; neighbours 1 In at 2.55 Å, 2 Cd at 2.72 Å, 2 La at 2.96 Å
S ×4 at 0.9404 0.0529 0.5000; neighbours 1 Cd at 2.64 Å, 2 In at 2.69 Å, 1 La at 3.08 Å
S ×4 at 0.7839 0.1518 0.5000; neighbours 2 Cd at 2.55 Å, 3 La at 2.89–3.17 Å
S ×4 at 0.5250 0.2308 0.5000; neighbours 2 Cd at 2.61 Å, 3 La at 2.99–3.04 Å
S ×4 at 0.8950 0.3395 0.0000; neighbours 3 Cd at 2.56–2.70 Å, 2 La at 3.00 Å, 1 In at 3.33 Å
S ×4 at 0.5173 0.0706 0.5000; neighbours 3 Cd at 2.62–3.07 Å, 2 In at 2.69 Å, 1 La at 3.31 Å
S ×4 at 0.6248 0.3030 0.0000; neighbours 1 In at 2.50 Å, 4 La at 2.97–3.01 Å
S ×4 at 0.7533 0.4045 0.5000; neighbours 2 In at 2.45 Å, 2 Cd at 2.79–2.81 Å
S ×4 at 0.6425 0.1403 0.0000; neighbours 1 Cd at 2.56 Å, 4 La at 2.92–2.93 Å
S ×4 at 0.7784 0.0259 0.0000; neighbours 3 Cd at 2.54–2.66 Å, 2 La at 2.97 Å
S ×4 at 0.7722 0.2572 0.0000; neighbours 1 In at 2.47 Å, 4 La at 2.98–3.00 Å
S ×4 at 0.9383 0.1792 0.0000; neighbours 1 Cd at 2.56 Å, 4 La at 2.91–2.94 Å
Volume 510.5 Å³ per formula unit, formation energy -3353 kJ/mol

* * *

# Relaxed crystal structures (±1.2 kcal/mol per atom)

### ZnSnAs2
Space group R3m (No. 160), 12 atoms in the conventional cell
Cell: a = 4.132 Å, c = 20.212 Å
Zn ×3 at 0.6667 0.3333 0.9688; neighbours 4 As at 2.43–2.59 Å
Sn ×3 at 0.3333 0.6667 0.7833; neighbours 4 As at 2.55–2.65 Å
As ×3 at 0.0000 0.0000 0.9905; neighbours 3 Zn at 2.43 Å, 1 Sn at 2.55 Å
As ×3 at 0.6667 0.3333 0.8407; neighbours 1 Zn at 2.59 Å, 3 Sn at 2.65 Å
Volume 99.6 Å³ per formula unit, formation energy −20 kcal/mol
Same arrangement of atoms: CoMnN2, InGaP2, MnZnTe2, InGaAs2

### LiFe2OF3
Space group P4_3 (No. 78), 28 atoms in the conventional cell
Cell: a = 6.340 Å, c = 7.441 Å
Li ×4 at 0.7642 0.9981 0.2511; neighbours 5 F at 1.94–2.06 Å, 1 O at 2.11 Å
Fe ×4 at 0.4889 0.7546 0.9866; neighbours 2 O at 1.98–2.13 Å, 4 F at 2.03–2.23 Å
Fe ×4 at 0.7271 0.7379 0.6812; neighbours 2 O at 1.89–2.30 Å, 3 F at 1.94–2.25 Å
O ×4 at 0.5698 0.2628 0.2056; neighbours 4 Fe at 1.89–2.30 Å, 1 Li at 2.11 Å
F ×4 at 0.5325 0.7709 0.2648; neighbours 1 Li at 2.06 Å, 3 Fe at 2.09–2.18 Å
F ×4 at 0.7465 0.0297 0.5102; neighbours 2 Li at 1.94–2.06 Å, 2 Fe at 2.03–2.25 Å
F ×4 at 0.7649 0.9725 0.9753; neighbours 2 Fe at 1.94–2.23 Å, 2 Li at 2.01–2.06 Å
Volume 74.8 Å³ per formula unit, formation energy −366 kcal/mol

### LiCrTiV2O10
Space group P-4m2 (No. 115), 15 atoms in the conventional cell
Cell: a = 6.383 Å, c = 5.244 Å
Li ×1 at 0.0000 0.0000 0.5000; neighbours 4 O at 2.02 Å
Ti ×1 at 0.0000 0.0000 0.0000; neighbours 4 O at 1.81 Å
V ×2 at 0.5000 0.0000 0.1230; neighbours 5 O at 1.59–1.89 Å
Cr ×1 at 0.5000 0.5000 0.0000; neighbours 4 O at 1.69 Å
O ×4 at 0.2897 0.5000 0.8028; neighbours 1 Cr at 1.69 Å, 1 V at 1.89 Å
O ×2 at 0.5000 0.0000 0.8205; neighbours 1 V at 1.59 Å
O ×4 at 0.7821 0.0000 0.2216; neighbours 1 Ti at 1.81 Å, 1 V at 1.87 Å, 1 Li at 2.02 Å
Volume 213.6 Å³ per formula unit, formation energy −781 kcal/mol

### Dy7C2I12O
Space group P-1 (No. 2), 44 atoms in the conventional cell
Cell: a = 9.656 Å, b = 10.270 Å, c = 16.649 Å, α = 101.51 °, β = 92.74 °, γ = 112.76 °
Dy ×2 at 0.6645 0.5444 0.8891; neighbours 2 C at 2.51–2.53 Å, 5 I at 3.02–3.26 Å
Dy ×2 at 0.9411 0.5692 0.7363; neighbours 1 C at 2.19 Å, 5 I at 2.95–3.25 Å
Dy ×2 at 0.8712 0.8899 0.8596; neighbours 2 C at 2.50 Å, 5 I at 3.03–3.29 Å
Dy ×2 at 0.4491 0.7511 0.8111; neighbours 1 C at 2.20 Å, 5 I at 2.95–3.18 Å
Dy ×2 at 0.7237 0.7642 0.6562; neighbours 1 O at 2.23 Å, 2 C at 2.50 Å, 4 I at 2.97–3.21 Å
Dy ×2 at 0.5234 0.4353 0.6856; neighbours 1 O at 2.23 Å, 2 C at 2.49–2.51 Å, 4 I at 2.95–3.20 Å
Dy ×2 at 0.3510 0.5512 0.5206; neighbours 2 O at 2.21 Å, 6 I at 3.17–3.60 Å
C ×2 at 0.6343 0.6814 0.7838; neighbours 1 C at 1.45 Å, 5 Dy at 2.20–2.53 Å
C ×2 at 0.7580 0.6392 0.7655; neighbours 1 C at 1.45 Å, 5 Dy at 2.19–2.52 Å
I ×2 at 0.6602 0.0349 0.9145; neighbours 2 Dy at 2.95–3.03 Å
I ×2 at 0.9545 0.0638 0.7287; neighbours 2 Dy at 2.97–3.03 Å
I ×2 at 0.4347 0.2441 0.8021; neighbours 2 Dy at 2.95–3.02 Å
I ×2 at 0.9119 0.4278 0.8762; neighbours 2 Dy at 2.95–3.06 Å
I ×2 at 0.4522 0.8567 0.6481; neighbours 3 Dy at 3.11–3.17 Å
I ×2 at 0.2101 0.4669 0.6856; neighbours 4 Dy at 3.16–3.25 Å
I ×2 at 0.7299 0.2888 0.6075; neighbours 3 Dy at 3.10–3.18 Å
I ×2 at 0.1794 0.8530 0.8379; neighbours 3 Dy at 3.02–3.18 Å
I ×2 at 0.6119 0.3992 0.0481; neighbours 3 Dy at 3.02–3.26 Å
I ×2 at 0.6945 0.8068 0.4711; neighbours 4 Dy at 3.20–3.60 Å
I ×2 at 0.8770 0.8030 0.0233; neighbours 3 Dy at 3.04–3.29 Å
I ×2 at 0.9734 0.6790 0.5732; neighbours 3 Dy at 3.13–3.19 Å
O ×2 at 0.5579 0.5479 0.5823; neighbours 4 Dy at 2.21–2.23 Å
Volume 738.8 Å³ per formula unit, formation energy −831 kcal/mol

### TmMn2
Space group P6_3/mmc (No. 194), 12 atoms in the conventional cell
Cell: a = 5.333 Å, c = 8.531 Å
Tm ×4 at 0.3333 0.6667 0.0625; neighbours 12 Mn at 3.07–3.12 Å, 4 Tm at 3.20–3.26 Å
Mn ×2 at 0.0000 0.0000 0.0000; neighbours 6 Mn at 2.64 Å, 6 Tm at 3.12 Å
Mn ×6 at 0.8319 0.6638 0.2500; neighbours 6 Mn at 2.64–2.69 Å, 6 Tm at 3.07–3.11 Å
Volume 52.5 Å³ per formula unit, formation energy −3 kcal/mol
Same arrangement of atoms: Mg2Tb, PrOs2, CaCd2, Mg2Dy

### K2YF5
Space group Pnma (No. 62), 32 atoms in the conventional cell
Cell: a = 10.681 Å, b = 7.213 Å, c = 6.530 Å
K ×8 at 0.8291 0.5031 0.4656; neighbours 9 F at 2.61–3.36 Å
Y ×4 at 0.5027 0.2500 0.4353; neighbours 7 F at 2.18–2.27 Å
F ×8 at 0.5764 0.5346 0.3517; neighbours 2 Y at 2.25–2.27 Å, 3 K at 2.73–3.36 Å
F ×4 at 0.8319 0.7500 0.1303; neighbours 1 Y at 2.18 Å, 4 K at 2.73–2.82 Å
F ×4 at 0.9878 0.7500 0.6020; neighbours 1 Y at 2.18 Å, 4 K at 2.61–2.71 Å
F ×4 at 0.6937 0.7500 0.6625; neighbours 1 Y at 2.19 Å, 4 K at 2.63–2.70 Å
Volume 125.8 Å³ per formula unit, formation energy −697 kcal/mol